Crystal structure (computed, machine-learned potential, ±3 kJ/mol per atom)

### MgCuO3
Space group Pm (No. 6), 5 atoms in the conventional cell
Cell: a = 3.901 Å, b = 3.807 Å, c = 4.122 Å, β = 107.40 °
Mg ×1 at 0.3696 0.0000 0.7078
Cu ×1 at 0.9484 0.5000 0.9684
O ×1 at 0.4341 0.5000 0.9225
O ×1 at 0.9212 0.0000 0.8707
O ×1 at 0.3267 0.5000 0.5306
Volume 58.4 Å³ per formula unit, formation energy -602 kJ/mol


Crystal structure (±0.03 eV/atom)

### MgCu2O4
Space group C222_1 (No. 20), 28 atoms in the conventional cell
Cell: a = 3.355 Å, b = 9.865 Å, c = 8.359 Å
Mg ×4 at 0.0000 0.4259 0.2500; neighbours 6 O at 2.03–2.22 Å
Cu ×8 at 0.3861 0.3602 0.5661; neighbours 4 O at 1.83–1.86 Å
O ×8 at 0.2492 0.2282 0.8821; neighbours 2 Cu at 1.83 Å, 1 Mg at 2.06 Å
O ×4 at 0.5000 0.4585 0.7500; neighbours 2 Cu at 1.86 Å, 2 Mg at 2.03 Å
O ×4 at 0.5583 0.0000 0.5000; neighbours 2 Cu at 1.85 Å, 2 Mg at 2.22 Å
Volume 69.2 Å³ per formula unit, formation energy -1.296 eV/atom